## Isostructural Mg14VT, T = Cr, Mo and W, P-6m2 (No. 187) (calculated, ±0.05 eV per atom)

compound,a (Å),c (Å),formation energy (eV per formula unit)
Mg14VCr,6.279,10.047,2.25
Mg14VMo,6.234,9.942,3.03
Mg14VW,6.221,9.944,3.74

## Isostructural Mg14EW, E = Ti, V, Mn and Zn, Amm2 (No. 38) (±5 kJ/mol per atom)

| compound | a (Å) | b (Å) | c (Å) | E–Mg distance (Å) | formation energy from the elements (kJ/mol) |
| --- | --- | --- | --- | --- | --- |
| Mg14TiW | 10.059 | 6.067 | 11.019 | 2.99 | 264 |
| Mg14VW | 10.018 | 6.070 | 10.926 | 2.96 | 320 |
| Mg14MnW | 10.020 | 6.169 | 10.848 | 2.97 | 266 |
| Mg14ZnW | 10.018 | 6.190 | 10.759 | 2.95 | 236 |

## Isostructural Mg14EW, E = Ti, Zr and Hf, Amm2 (No. 38) (±0.05 eV/atom)

Mg14TiW: a 10.059 Å; b 6.067 Å; c 11.019 Å; volume per formula unit 336.2 Å³; formation energy from the elements 0.171 eV/atom. Mg14ZrW: a 10.134 Å; b 6.081 Å; c 11.148 Å; volume per formula unit 343.5 Å³; formation energy from the elements 0.151 eV/atom. Mg14HfW: a 10.130 Å; b 6.062 Å; c 11.126 Å; volume per formula unit 341.6 Å³; formation energy from the elements 0.162 eV/atom.